Relaxed crystal structures (computed, ±0.05 eV per atom)

### CsErMo2O8
Space group P2/c (No. 13), 24 atoms in the conventional cell
Cell: a = 9.422 Å, b = 5.013 Å, c = 7.908 Å, β = 92.01 °
Cs ×2; neighbours 10 O at 3.07–3.64 Å
Er ×2; neighbours 8 O at 2.27–2.42 Å
Mo ×4; neighbours 5 O at 1.71–2.66 Å
O ×4; neighbours 1 Mo at 1.71 Å, 3 Cs at 3.07–3.64 Å
O ×4; neighbours 1 Mo at 1.78 Å, 1 Er at 2.27 Å, 1 Cs at 3.17 Å
O ×4; neighbours 2 Mo at 1.85–2.66 Å, 2 Er at 2.41 Å
O ×4; neighbours 1 Mo at 1.78 Å, 1 Er at 2.27 Å, 1 Cs at 3.37 Å
Volume 186.6 Å³ per formula unit, formation energy -30.99 eV per formula unit

---

### KSrMg6
Space group Pm (No. 6), 8 atoms in the conventional cell
Cell: a = 7.111 Å, b = 5.325 Å, c = 7.133 Å, β = 115.22 °
K ×1; neighbours 12 Mg at 3.56–3.82 Å, 2 Sr at 4.43 Å
Sr ×1; neighbours 12 Mg at 3.51–3.82 Å, 2 K at 4.43 Å
Mg ×1; neighbours 6 Mg at 3.14–3.33 Å, 2 K at 3.56–3.60 Å, 2 Sr at 3.57 Å
Mg ×1; neighbours 6 Mg at 3.14–3.35 Å, 2 Sr at 3.57 Å, 2 K at 3.57–3.61 Å
Mg ×1; neighbours 6 Mg at 3.21–3.35 Å, 2 Sr at 3.51 Å, 2 K at 3.82 Å
Mg ×1; neighbours 6 Mg at 3.07–3.33 Å, 2 Sr at 3.58 Å, 2 K at 3.59 Å
Mg ×1; neighbours 6 Mg at 3.07–3.33 Å, 2 K at 3.59 Å, 2 Sr at 3.59 Å
Mg ×1; neighbours 6 Mg at 3.21–3.26 Å, 2 K at 3.57 Å, 2 Sr at 3.81 Å
Volume 244.3 Å³ per formula unit, formation energy 0.82 eV per formula unit

---

### LiZrS2
Space group R3m (No. 160), 12 atoms in the conventional cell
Cell: a = 3.554 Å, c = 19.516 Å
Li ×3; neighbours 6 S at 2.62–2.68 Å
Zr ×3; neighbours 6 S at 2.59 Å
S ×3; neighbours 3 Zr at 2.59 Å, 3 Li at 2.68 Å
S ×3; neighbours 3 Zr at 2.59 Å, 3 Li at 2.62 Å
Volume 71.1 Å³ per formula unit, formation energy -6.84 eV per formula unit
Same arrangement of atoms: KSnS2, LiWN2, MgVO2

---

### LaMnFeSi2
Space group I-4m2 (No. 119), 10 atoms in the conventional cell
Cell: a = 4.040 Å, c = 10.415 Å
La ×2; neighbours 10 Si at 3.14–3.90 Å, 4 Fe at 3.30 Å, 4 Mn at 3.30 Å, 4 La at 4.04 Å
Mn ×2; neighbours 4 Si at 2.40 Å, 4 Fe at 2.86 Å, 4 La at 3.30 Å
Fe ×2; neighbours 4 Si at 2.40 Å, 4 Mn at 2.86 Å, 4 La at 3.30 Å
Si ×4; neighbours 2 Fe at 2.40 Å, 2 Mn at 2.40 Å, 1 Si at 2.63 Å, 5 La at 3.14–3.90 Å
Volume 85.0 Å³ per formula unit, formation energy -2.89 eV per formula unit
Same arrangement of atoms: UCoNiGe2, CeCoRhSi2, UNiCuGe2, LaMnFeGe2